Solid-state reactions, energies at 0 K (calculated)

3 CdTe + 2 GaI3 -> 3 CdI2 + Ga2Te3   −0.59 ± 0.4 eV
3 ZnI2 + La2S3 -> 3 ZnS + 2 LaI3   −1.03 ± 0.3 eV


Mn3CdTe4 polymorphs (±5 kJ/mol)

A) P4/mmm, 203.4 Å³ per formula unit, relative energy 40.6 kJ/mol
   Mn: 6 Te at 2.92–2.97 Å
   Mn: 6 Te at 2.88–2.94 Å
   Cd: 6 Te at 2.94–3.01 Å
   Te: 5 Mn at 2.88–2.94 Å, 1 Cd at 3.01 Å
   Te: 6 Mn at 2.92 Å
   Te: 4 Cd at 2.94 Å, 2 Mn at 2.97 Å
B) R3m, 258.5 Å³ per formula unit, relative energy 0.0 kJ/mol
   Mn: 4 Te at 2.74 Å
   Mn: 4 Te at 2.75 Å
   Mn: 4 Te at 2.74 Å
   Cd: 4 Te at 2.79 Å
   Te: 3 Mn at 2.75 Å, 1 Cd at 2.80 Å
   Te: 4 Mn at 2.74 Å
   Te: 4 Mn at 2.75 Å
   Te: 1 Mn at 2.74 Å, 3 Cd at 2.79 Å


Mixtures of solids and their lowest-energy products at 0 K

CdTe + 2 Rb ⟶ Cd + Rb2Te
Formation energies (kcal/mol): CdTe -24.5; Rb 0.0; Cd 0.0; Rb2Te -81.1.
ΔE = 1×(0.0) + 1×(-81.1) − 1×(-24.5) − 2×(0.0) ≈ -57 ± 4 kcal/mol

HgO + Al2O3: no products of lower energy found

InBr3 + PaBr5: no products of lower energy found

Ho2Te3 + In: no products of lower energy found

ReCl4 + NaCl: no products of lower energy found

XeF4 + ThF4: no products of lower energy found

HgF2 + RuF4: no products of lower energy found

BaO + Fe: no products of lower energy found


CdTe polymorphs (±7 meV/atom)

a) Cmc2_1, 67.8 Å³ per formula unit, energy above the lowest 2 meV/atom; a = 4.565 Å, b = 7.921 Å, c = 7.497 Å
   Cd (0.000, 0.331, 0.000): 4 Te at 2.80 Å
   Te (0.500, 0.164, 0.875): 4 Cd at 2.80 Å

b) F-43m, 67.7 Å³ per formula unit, energy above the lowest 0 meV/atom; a = 6.470 Å
   Cd (0.250, 0.250, 0.250): 4 Te at 2.80 Å
   Te (0.500, 0.500, 0.500): 4 Cd at 2.80 Å

c) Fm-3m, 54.1 Å³ per formula unit, energy above the lowest 136 meV/atom; a = 6.005 Å
   Cd (0.000, 0.500, 0.500): 6 Te at 3.00 Å
   Te (0.500, 0.000, 0.000): 6 Cd at 3.00 Å

d) P6_3mc, 67.7 Å³ per formula unit, energy above the lowest 2 meV/atom; a = 4.570 Å, c = 7.491 Å
   Cd (0.333, 0.667, 0.000): 4 Te at 2.80 Å
   Te (0.333, 0.667, 0.375): 4 Cd at 2.80 Å